Relaxed crystal structure (calculated, machine-learned potential, ±3 kJ/mol per atom)

Cs2NaYI6
Space group Fm-3m (No. 225), 40 atoms in the conventional cell
Cell: a = 12.058 Å
Cs ×8 at 0.2500 0.7500 0.2500
Na ×4 at 0.5000 0.5000 0.5000
Y ×4 at 0.0000 0.0000 0.0000
I ×24 at 0.2468 0.0000 0.0000
Volume 438.3 Å³ per formula unit, formation energy −1633 kJ/mol
Same arrangement of atoms: K2NaInF6, Cs2AgBiF6, Cs2LiDyCl6, K2LiScCl6